# Relaxed crystal structures (computed, ±0.7 kcal/mol per atom)

Ba4Ti3O10
Space group P1 (No. 1), 34 atoms in the conventional cell
Cell: a = 4.002 Å, b = 4.004 Å, c = 29.063 Å, α = 90.00 °, β = 90.00 °, γ = 89.90 °
Ba ×1; neighbours 12 O at 2.79–2.84 Å
Ba ×1; neighbours 12 O at 2.78–2.87 Å
Ba ×1; neighbours 9 O at 2.72–2.89 Å
Ba ×1; neighbours 9 O at 2.72–2.89 Å
Ba ×1; neighbours 12 O at 2.78–2.87 Å
Ba ×1; neighbours 12 O at 2.76–2.91 Å
Ba ×1; neighbours 9 O at 2.72–2.89 Å
Ba ×1; neighbours 9 O at 2.72–2.89 Å
Ti ×1; neighbours 6 O at 1.87–2.14 Å
Ti ×1; neighbours 6 O at 1.87–2.14 Å
Ti ×1; neighbours 6 O at 1.88–2.13 Å
Ti ×1; neighbours 6 O at 1.89–2.12 Å
Ti ×1; neighbours 6 O at 1.89–2.11 Å
Ti ×1; neighbours 6 O at 1.88–2.12 Å
O ×1; neighbours 1 Ti at 1.94 Å, 5 Ba at 2.74–2.89 Å
O ×1; neighbours 1 Ti at 1.94 Å, 5 Ba at 2.74–2.89 Å
O ×1; neighbours 2 Ti at 1.98–2.02 Å, 4 Ba at 2.78–2.87 Å
O ×1; neighbours 2 Ti at 1.98–2.02 Å, 4 Ba at 2.76–2.91 Å
O ×1; neighbours 2 Ti at 1.87–2.14 Å, 4 Ba at 2.78–2.85 Å
O ×1; neighbours 2 Ti at 1.87–2.14 Å, 4 Ba at 2.77–2.84 Å
O ×1; neighbours 2 Ti at 1.90–2.11 Å, 4 Ba at 2.72–2.87 Å
O ×1; neighbours 2 Ti at 1.89–2.12 Å, 4 Ba at 2.72–2.86 Å
O ×1; neighbours 2 Ti at 1.88–2.12 Å, 4 Ba at 2.72–2.84 Å
O ×1; neighbours 2 Ti at 1.89–2.11 Å, 4 Ba at 2.72–2.84 Å
O ×1; neighbours 2 Ti at 1.90–2.11 Å, 4 Ba at 2.72–2.87 Å
O ×1; neighbours 2 Ti at 1.89–2.11 Å, 4 Ba at 2.72–2.84 Å
O ×1; neighbours 2 Ti at 1.88–2.13 Å, 4 Ba at 2.72–2.84 Å
O ×1; neighbours 2 Ti at 1.89–2.12 Å, 4 Ba at 2.72–2.87 Å
O ×1; neighbours 2 Ti at 1.87–2.14 Å, 4 Ba at 2.77–2.84 Å
O ×1; neighbours 2 Ti at 1.87–2.14 Å, 4 Ba at 2.78–2.85 Å
O ×1; neighbours 1 Ti at 1.94 Å, 5 Ba at 2.74–2.89 Å
O ×1; neighbours 1 Ti at 1.94 Å, 5 Ba at 2.74–2.89 Å
O ×1; neighbours 2 Ti at 1.98–2.02 Å, 4 Ba at 2.79–2.87 Å
O ×1; neighbours 2 Ti at 1.99–2.02 Å, 4 Ba at 2.82–2.84 Å
Volume 232.9 Å³ per formula unit, formation energy -1332 kcal/mol

BaTi4O9
Space group Pmmn (No. 59), 28 atoms in the conventional cell
Cell: a = 3.781 Å, b = 14.475 Å, c = 6.282 Å
Ba ×2; neighbours 14 O at 2.83–3.61 Å
Ti ×4; neighbours 6 O at 1.86–2.09 Å
Ti ×4; neighbours 6 O at 1.73–2.28 Å
O ×2; neighbours 2 Ti at 1.86 Å, 2 Ba at 2.94 Å
O ×4; neighbours 2 Ti at 1.73–2.05 Å, 2 Ba at 3.09 Å
O ×4; neighbours 2 Ti at 1.86–1.93 Å, 2 Ba at 2.83 Å
O ×4; neighbours 4 Ti at 1.95–2.28 Å, 1 Ba at 3.61 Å
O ×4; neighbours 3 Ti at 1.94–2.03 Å, 1 Ba at 3.53 Å
Volume 171.9 Å³ per formula unit, formation energy -1081 kcal/mol

BaTiO3
Space group Pm-3m (No. 221), 5 atoms in the conventional cell
Cell: a = 3.971 Å
Ba ×1; neighbours 12 O at 2.81 Å
Ti ×1; neighbours 6 O at 1.99 Å
O ×3; neighbours 2 Ti at 1.99 Å, 4 Ba at 2.81 Å
Volume 62.6 Å³ per formula unit, formation energy -396 kcal/mol
Same arrangement of atoms: CsTmCl3, TlSrO3, KCoF3, RbTeO3

Ba6Ti17O40
Space group C2/c (No. 15), 252 atoms in the conventional cell
Cell: a = 9.840 Å, b = 17.046 Å, c = 18.834 Å, β = 98.54 °
Ba ×8; neighbours 11 O at 2.64–3.19 Å
Ba ×8; neighbours 11 O at 2.67–3.28 Å
Ba ×8; neighbours 12 O at 2.72–3.07 Å
Ti ×8; neighbours 6 O at 1.82–2.18 Å
Ti ×8; neighbours 6 O at 1.89–2.04 Å
Ti ×8; neighbours 6 O at 1.85–2.09 Å
Ti ×8; neighbours 6 O at 1.81–2.15 Å, 2 Ti at 2.84 Å
Ti ×8; neighbours 6 O at 1.79–2.41 Å, 1 Ti at 2.84 Å
Ti ×4; neighbours 6 O at 1.86–2.13 Å, 1 Ti at 2.82 Å
Ti ×4; neighbours 6 O at 1.89–2.04 Å
Ti ×8; neighbours 6 O at 1.87–2.02 Å
Ti ×4; neighbours 6 O at 1.92–1.97 Å
Ti ×4; neighbours 6 O at 1.93–1.97 Å, 1 Ti at 2.82 Å
Ti ×4; neighbours 6 O at 1.94–1.98 Å, 2 Ti at 2.85 Å
O ×8; neighbours 3 Ti at 1.93–2.01 Å, 1 Ba at 2.81 Å
O ×8; neighbours 2 Ti at 1.85–1.97 Å, 2 Ba at 2.73–2.82 Å
O ×8; neighbours 2 Ti at 1.85–1.89 Å, 2 Ba at 2.81–2.85 Å
O ×8; neighbours 2 Ti at 1.87–1.97 Å, 4 Ba at 2.96–3.14 Å
O ×8; neighbours 3 Ti at 1.97–1.99 Å
O ×8; neighbours 3 Ti at 1.98–2.03 Å
O ×8; neighbours 2 Ti at 1.86–1.93 Å, 2 Ba at 2.74–3.01 Å
O ×8; neighbours 4 Ti at 1.94–2.41 Å, 1 Ba at 2.82 Å
O ×8; neighbours 2 Ti at 1.79–1.95 Å, 3 Ba at 2.85–3.28 Å
O ×8; neighbours 2 Ti at 1.82–1.91 Å, 2 Ba at 2.72–2.91 Å
O ×8; neighbours 2 Ti at 1.88 Å, 3 Ba at 2.93–3.04 Å
O ×8; neighbours 3 Ti at 1.94–2.04 Å, 2 Ba at 3.09–3.11 Å
O ×8; neighbours 3 Ti at 1.89–2.13 Å, 1 Ba at 2.74 Å
O ×8; neighbours 2 Ti at 1.82–1.95 Å, 2 Ba at 2.79 Å
O ×8; neighbours 2 Ti at 1.88–1.92 Å, 2 Ba at 2.81 Å
O ×8; neighbours 2 Ti at 1.81–1.95 Å, 2 Ba at 2.67–2.94 Å
O ×8; neighbours 3 Ti at 1.92–2.08 Å, 2 Ba at 2.98–3.19 Å
O ×8; neighbours 3 Ti at 1.96–2.09 Å, 2 Ba at 2.95–3.07 Å
O ×8; neighbours 3 Ti at 1.97–2.02 Å
O ×8; neighbours 3 Ti at 1.92–2.18 Å, 1 Ba at 2.64 Å
Volume 781.0 Å³ per formula unit, formation energy -4898 kcal/mol